## Relaxed crystal structures (calculated, from a machine-learned potential, ±0.03 eV per atom)

AgTlTe
Space group Pnma (No. 62), 12 atoms in the conventional cell
Cell: a = 8.529 Å, b = 4.831 Å, c = 7.872 Å
Tl ×4 at 0.4901 0.7500 0.6769; neighbours 4 Ag at 3.33–3.54 Å, 3 Te at 3.42–3.52 Å
Ag ×4 at 0.6649 0.7500 0.0846; neighbours 4 Te at 2.78–3.01 Å, 4 Tl at 3.33–3.54 Å
Te ×4 at 0.6871 0.2500 0.8988; neighbours 4 Ag at 2.78–3.01 Å, 3 Tl at 3.42–3.52 Å
Volume 81.1 Å³ per formula unit, formation energy -0.64 eV per formula unit

RbKMg6O7
Space group P4mm (No. 99), 15 atoms in the conventional cell
Cell: a = 4.098 Å, c = 13.784 Å
K ×1 at 0.0000 0.0000 0.9995; neighbours 6 O at 2.45–3.36 Å
Rb ×1 at 0.0000 0.0000 0.5045; neighbours 6 O at 2.58–3.62 Å
Mg ×1 at 0.5000 0.5000 0.0859; neighbours 4 O at 2.05 Å
Mg ×1 at 0.5000 0.5000 0.3996; neighbours 4 O at 2.05 Å
Mg ×2 at 0.0000 0.5000 0.2432; neighbours 4 O at 2.02–2.05 Å
Mg ×2 at 0.0000 0.5000 0.7641; neighbours 4 O at 2.05 Å
O ×1 at 0.0000 0.0000 0.2434; neighbours 4 Mg at 2.05 Å, 1 K at 3.36 Å, 1 Rb at 3.60 Å
O ×1 at 0.0000 0.0000 0.7672; neighbours 4 Mg at 2.05 Å, 1 K at 3.20 Å, 1 Rb at 3.62 Å
O ×1 at 0.5000 0.5000 0.7612; neighbours 4 Mg at 2.05 Å
O ×2 at 0.0000 0.5000 0.0967; neighbours 3 Mg at 2.02–2.05 Å, 2 K at 2.45 Å
O ×2 at 0.0000 0.5000 0.3904; neighbours 3 Mg at 2.03–2.05 Å, 2 Rb at 2.58 Å
Volume 231.5 Å³ per formula unit, formation energy -29.33 eV per formula unit